## Crystal structures (calculated, ±0.05 eV per atom)

### SrEu3
Space group P6_3/mmc (No. 194), 8 atoms in the conventional cell
Cell: a = 8.266 Å, c = 6.730 Å
Sr ×2 at 0.6667 0.3333 0.2500; neighbours 12 Eu at 4.13 Å
Eu ×6 at 0.3303 0.1651 0.7500; neighbours 8 Eu at 4.10–4.17 Å, 4 Sr at 4.13 Å
Volume 199.2 Å³ per formula unit, formation energy 0.05 eV per formula unit

---

### C4SO2
Space group Pca2_1 (No. 29), 56 atoms in the conventional cell
Cell: a = 13.954 Å, b = 5.937 Å, c = 9.508 Å
C ×4 at 0.9397 0.7730 0.4032; neighbours 1 O at 1.20 Å, 2 C at 1.49–1.54 Å
C ×4 at 0.0747 0.6239 0.4022; neighbours 2 C at 1.37–1.50 Å, 1 S at 1.73 Å
C ×4 at 0.1683 0.7471 0.7235; neighbours 1 O at 1.20 Å, 2 C at 1.49–1.54 Å
C ×4 at 0.2908 0.9617 0.1550; neighbours 1 O at 1.20 Å, 2 C at 1.50–1.54 Å
C ×4 at 0.7355 0.2867 0.2870; neighbours 2 C at 1.37–1.49 Å, 1 S at 1.73 Å
C ×4 at 0.0185 0.4433 0.9691; neighbours 1 O at 1.20 Å, 2 C at 1.50–1.54 Å
C ×4 at 0.1980 0.9035 0.2268; neighbours 2 C at 1.37–1.50 Å, 1 S at 1.73 Å
C ×4 at 0.0369 0.8148 0.3431; neighbours 2 C at 1.37–1.49 Å, 1 S at 1.73 Å
S ×4 at 0.0857 0.0235 0.2387; neighbours 2 C at 1.73 Å
S ×4 at 0.1892 0.5114 0.3984; neighbours 2 C at 1.73 Å
O ×4 at 0.1365 0.1334 0.9028; neighbours 1 C at 1.20 Å
O ×4 at 0.1789 0.1071 0.5802; neighbours 1 C at 1.20 Å
O ×4 at 0.5924 0.3486 0.7252; neighbours 1 C at 1.20 Å
O ×4 at 0.5478 0.4058 0.0404; neighbours 1 C at 1.20 Å
Volume 98.5 Å³ per formula unit, formation energy -0.71 eV per formula unit